Crystal structure (calculated, from a machine-learned potential, ±1.2 kcal/mol per atom)

### CrH9C6S6O3
Space group P2_1/c (No. 14), 100 atoms in the conventional cell
Cell: a = 9.404 Å, b = 13.931 Å, c = 12.017 Å, β = 119.81 °
Cr ×4 at 0.4061 0.9834 0.2285
H ×4 at 0.0740 0.0392 0.3025
H ×4 at 0.8930 0.0153 0.1533
H ×4 at 0.9008 0.1183 0.2448
H ×4 at 0.0406 0.6220 0.0065
H ×4 at 0.0771 0.7237 0.9344
H ×4 at 0.2456 0.6512 0.0445
H ×4 at 0.1366 0.3344 0.3371
H ×4 at 0.3485 0.3087 0.3913
H ×4 at 0.2304 0.2305 0.4323
C ×4 at 0.9415 0.0446 0.2495
C ×4 at 0.1254 0.6793 0.0197
C ×4 at 0.2274 0.2786 0.3598
C ×4 at 0.7320 0.9875 0.2877
C ×4 at 0.2290 0.8132 0.1574
C ×4 at 0.2542 0.1517 0.2398
S ×4 at 0.5884 0.0537 0.1653
S ×4 at 0.6718 0.9191 0.3736
S ×4 at 0.3190 0.8557 0.0752
S ×4 at 0.2556 0.8759 0.2873
S ×4 at 0.1822 0.0900 0.1001
S ×4 at 0.4232 0.1093 0.3707
O ×4 at 0.8882 0.9864 0.3214
O ×4 at 0.1392 0.7353 0.1261
O ×4 at 0.1717 0.2274 0.2407
Volume 341.5 Å³ per formula unit, formation energy -178 kcal/mol